## Crystal structure (calculated, from a machine-learned potential, ±5 kJ/mol per atom)

TiCr2Si6
Space group C222 (No. 21), 18 atoms in the conventional cell
Cell: a = 4.573 Å, b = 7.834 Å, c = 6.330 Å
Ti ×2 at 0.0000 0.0000 0.0000; neighbours 10 Si at 2.52–2.66 Å, 4 Cr at 3.10 Å
Cr ×4 at 0.2500 0.2500 0.6672; neighbours 10 Si at 2.46–2.65 Å, 2 Ti at 3.10 Å, 2 Cr at 3.12 Å
Si ×4 at 0.0000 0.3399 0.0000; neighbours 3 Si at 2.48–2.51 Å, 2 Cr at 2.50 Å, 3 Ti at 2.61–2.66 Å
Si ×8 at 0.7441 0.0850 0.6631; neighbours 4 Si at 2.46–2.60 Å, 4 Cr at 2.46–2.65 Å, 1 Ti at 2.52 Å
Volume 113.4 Å³ per formula unit, formation energy -284 kJ/mol